## Relaxed crystal structures (calculated, ±0.05 eV per atom)

Rb5ErMo4O16
Space group P2/c (No. 13), 52 atoms in the conventional cell
Cell: a = 11.365 Å, b = 7.954 Å, c = 11.094 Å, β = 113.35 °
Rb ×2 at 0.0000 0.6130 0.2500; neighbours 12 O at 2.86–3.64 Å
Rb ×4 at 0.3942 0.6536 0.8420; neighbours 9 O at 2.73–3.73 Å
Rb ×4 at 0.0893 0.1292 0.1442; neighbours 10 O at 2.78–3.46 Å
Er ×2 at 0.5000 0.9070 0.2500; neighbours 6 O at 2.22–2.27 Å
Mo ×4 at 0.2999 0.1473 0.9428; neighbours 4 O at 1.73–1.80 Å
Mo ×4 at 0.2133 0.6510 0.0528; neighbours 4 O at 1.74–1.83 Å
O ×4 at 0.3817 0.1142 0.1168; neighbours 1 Mo at 1.80 Å, 1 Er at 2.27 Å, 3 Rb at 3.03–3.46 Å
O ×4 at 0.1393 0.0930 0.8939; neighbours 1 Mo at 1.74 Å, 4 Rb at 2.92–3.14 Å
O ×4 at 0.3720 0.0238 0.8545; neighbours 1 Mo at 1.80 Å, 1 Er at 2.26 Å, 2 Rb at 2.96–3.36 Å
O ×4 at 0.3176 0.3574 0.9114; neighbours 1 Mo at 1.73 Å, 3 Rb at 2.73–3.34 Å
O ×4 at 0.3834 0.7064 0.1171; neighbours 1 Mo at 1.83 Å, 1 Er at 2.22 Å, 2 Rb at 3.13–3.73 Å
O ×4 at 0.1480 0.6729 0.8813; neighbours 1 Mo at 1.76 Å, 4 Rb at 2.86–3.04 Å
O ×4 at 0.1884 0.4478 0.0994; neighbours 1 Mo at 1.75 Å, 4 Rb at 2.89–3.64 Å
O ×4 at 0.1313 0.7911 0.1125; neighbours 1 Mo at 1.74 Å, 3 Rb at 2.78–3.02 Å
Volume 460.3 Å³ per formula unit, formation energy -62.04 eV per formula unit

---

Na2HfTaSi2PO12
Space group Cc (No. 9), 76 atoms in the conventional cell
Cell: a = 15.357 Å, b = 8.926 Å, c = 9.012 Å, β = 124.95 °
Na ×4 at 0.8178 0.5584 0.2418; neighbours 8 O at 2.38–3.04 Å
Na ×4 at 0.2382 0.2704 0.5010; neighbours 6 O at 2.37–2.74 Å
Hf ×4 at 0.3954 0.2513 0.9331; neighbours 6 O at 1.95–2.12 Å
Ta ×4 at 0.6066 0.7483 0.0649; neighbours 6 O at 1.91–2.10 Å
Si ×4 at 0.0023 0.4604 0.2431; neighbours 4 O at 1.60–1.65 Å
Si ×4 at 0.6480 0.4011 0.2590; neighbours 4 O at 1.59–1.65 Å
P ×4 at 0.8528 0.8937 0.2467; neighbours 4 O at 1.50–1.56 Å
O ×4 at 0.8413 0.8524 0.0745; neighbours 1 P at 1.50 Å, 1 Hf at 2.08 Å
O ×4 at 0.9217 0.5542 0.0627; neighbours 1 Si at 1.60 Å, 1 Hf at 2.02 Å, 2 Na at 2.58–2.85 Å
O ×4 at 0.0356 0.8399 0.0973; neighbours 1 Si at 1.59 Å, 1 Hf at 1.95 Å
O ×4 at 0.1609 0.1338 0.9503; neighbours 1 Si at 1.65 Å, 1 Ta at 1.95 Å, 1 Na at 2.43 Å
O ×4 at 0.0694 0.4199 0.9123; neighbours 1 Si at 1.65 Å, 1 Ta at 1.91 Å
O ×4 at 0.9601 0.1683 0.9122; neighbours 1 P at 1.56 Å, 1 Ta at 1.98 Å, 1 Na at 3.04 Å
O ×4 at 0.2409 0.1706 0.7501; neighbours 1 Si at 1.61 Å, 1 Hf at 2.09 Å, 2 Na at 2.38 Å
O ×4 at 0.9279 0.6453 0.7706; neighbours 1 Si at 1.61 Å, 1 Hf at 2.03 Å, 2 Na at 2.39–2.74 Å
O ×4 at 0.3436 0.4390 0.7574; neighbours 1 P at 1.51 Å, 1 Hf at 2.12 Å, 1 Na at 2.44 Å
O ×4 at 0.7657 0.8120 0.2516; neighbours 1 P at 1.55 Å, 1 Ta at 2.10 Å, 2 Na at 2.42–2.54 Å
O ×4 at 0.0851 0.3612 0.2281; neighbours 1 Si at 1.62 Å, 1 Ta at 1.96 Å, 1 Na at 2.37 Å
O ×4 at 0.6541 0.5835 0.2431; neighbours 1 Si at 1.64 Å, 1 Ta at 1.98 Å, 2 Na at 2.53 Å
Volume 253.1 Å³ per formula unit, formation energy -57.64 eV per formula unit

---

PrZnSn
Space group P6_3/mmc (No. 194), 12 atoms in the conventional cell
Cell: a = 4.514 Å, c = 16.450 Å
Pr ×2 at 0.0000 0.0000 0.7500; neighbours 6 Zn at 3.04 Å, 6 Sn at 3.41 Å, 8 Pr at 4.11–4.51 Å
Pr ×2 at 0.0000 0.0000 0.5000; neighbours 6 Sn at 3.23 Å, 6 Zn at 3.65 Å, 8 Pr at 4.11–4.51 Å
Zn ×4 at 0.6667 0.3333 0.8450; neighbours 3 Sn at 2.68 Å, 6 Pr at 3.04–3.65 Å
Sn ×4 at 0.6667 0.3333 0.1161; neighbours 3 Zn at 2.68 Å, 6 Pr at 3.23–3.41 Å
Volume 72.6 Å³ per formula unit, formation energy -2.33 eV per formula unit

---

CsZr6BI14
Space group Cmce (No. 64), 88 atoms in the conventional cell
Cell: a = 15.804 Å, b = 14.172 Å, c = 12.886 Å
Cs ×4 at 0.5000 0.0000 0.5000; neighbours 12 I at 3.84–4.13 Å
Zr ×8 at 0.5000 0.1365 0.8994; neighbours 1 B at 2.33 Å, 5 I at 2.86–3.37 Å
Zr ×16 at 0.6072 0.5661 0.3909; neighbours 1 B at 2.39 Å, 5 I at 2.85–3.15 Å
B ×4 at 0.5000 0.5000 0.5000; neighbours 6 Zr at 2.33–2.39 Å
I ×16 at 0.6257 0.4112 0.2485; neighbours 2 Zr at 2.86 Å, 1 Cs at 3.97 Å
I ×8 at 0.2500 0.3464 0.7500; neighbours 2 Zr at 3.15 Å
I ×16 at 0.3737 0.7549 0.9947; neighbours 2 Zr at 2.87–2.88 Å, 1 Cs at 4.13 Å
I ×8 at 0.5000 0.6615 0.2391; neighbours 3 Zr at 2.92–3.37 Å, 1 Cs at 3.84 Å
I ×8 at 0.2524 0.5000 0.0000; neighbours 2 Zr at 2.85 Å, 1 Cs at 3.91 Å
Volume 721.5 Å³ per formula unit, formation energy -26.84 eV per formula unit